Relaxed crystal structure (calculated, from a machine-learned potential, ±1.2 kcal/mol per atom)

### BN2H7
Space group Pbcn (No. 60), 80 atoms in the conventional cell
Cell: a = 12.810 Å, b = 5.043 Å, c = 9.342 Å
B ×8 at 0.3937 0.1371 0.8997; neighbours 3 H at 1.21 Å, 1 N at 1.58 Å
H ×8 at 0.1579 0.8604 0.2323; neighbours 1 N at 1.02 Å
H ×8 at 0.0927 0.9902 0.0994; neighbours 1 N at 1.02 Å
H ×8 at 0.2065 0.5168 0.0766; neighbours 1 N at 1.03 Å
H ×8 at 0.0806 0.5257 0.1198; neighbours 1 N at 1.02 Å
H ×8 at 0.3196 0.2209 0.8334; neighbours 1 B at 1.21 Å
H ×8 at 0.4679 0.2870 0.8918; neighbours 1 B at 1.22 Å
H ×8 at 0.4178 0.9132 0.8639; neighbours 1 B at 1.22 Å
N ×8 at 0.1378 0.6208 0.0634; neighbours 2 H at 1.02 Å, 1 N at 1.44 Å, 1 B at 1.58 Å
N ×8 at 0.3434 0.3793 0.1238; neighbours 2 H at 1.02 Å, 1 N at 1.44 Å
Volume 75.4 Å³ per formula unit, formation energy -31 kcal/mol